## Reactions of La2S3 with sulfides of the lanthanides (calculated, ±0.11 eV)

| element | reaction | reaction energy per formula unit formed (eV) |
| --- | --- | --- |
| Ho | Ho2S3 + La2S3 -> 2 LaHoS3 | -0.12 |
| Er | Er2S3 + La2S3 -> 2 LaErS3 | -0.17 |
| Tm | Tm2S3 + La2S3 -> 2 LaTmS3 | -0.18 |
| Yb | Yb2S3 + La2S3 -> 2 LaYbS3 | -0.25 |
| Lu | Lu2S3 + La2S3 -> 2 LaLuS3 | -0.11 |


## Reactions of La2O3 with oxides of the pnictogens (±2 kcal/mol)

element: P, As, Sb
reaction: P2O5 + La2O3 ⟶ 2 LaPO4, As2O5 + La2O3 ⟶ 2 LaAsO4, Sb2O5 + La2O3 ⟶ 2 LaSbO4
reaction energy per formula unit formed (kcal/mol): -76, -55, -32
change in volume (%): -5.6, -0.5, 8.6


## Reactions of La2O3 with oxides of group 5 (±0.1 eV)

V: reaction V2O5 + La2O3 → 2 LaVO4; energy per formula unit of product -1.75 eV; change in volume 6.5 %. Nb: reaction Nb2O5 + La2O3 → 2 LaNbO4; energy per formula unit of product -1.27 eV; change in volume -0.1 %. Ta: reaction Ta2O5 + La2O3 → 2 LaTaO4; energy per formula unit of product -1.16 eV; change in volume -1.3 %.


## Reactions of La2S3 with sulfides of group 14 (±4 kcal/mol)

element,reaction,reaction energy per formula unit formed (kcal/mol),change in volume (%)
Si,SiS2 + La2S3 = La2SiS5,-12,-3.7
Ge,GeS2 + La2S3 = La2GeS5,-9,-3.7
Sn,SnS2 + La2S3 = La2SnS5,-7,-7.2